## Crystal structures (computed, ±0.07 eV/atom)

### Co4SiC14O14
Space group C2/c (No. 15), 132 atoms in the conventional cell
Cell: a = 13.482 Å, b = 12.211 Å, c = 12.229 Å, β = 100.97 °
Co ×8 at 0.6155 0.3437 0.6621; neighbours 4 C at 1.79–1.92 Å, 1 Si at 2.29 Å, 1 Co at 2.51 Å
Co ×8 at 0.5047 0.1870 0.5805; neighbours 4 C at 1.78–1.95 Å, 1 Si at 2.27 Å, 1 Co at 2.51 Å
Si ×4 at 0.5000 0.2600 0.7500; neighbours 4 Co at 2.27–2.29 Å
C ×8 at 0.4190 0.0762 0.8485; neighbours 1 O at 1.14 Å, 1 Co at 1.82 Å
C ×8 at 0.8914 0.0240 0.2763; neighbours 1 O at 1.14 Å, 1 Co at 1.79 Å
C ×8 at 0.3754 0.8542 0.0521; neighbours 1 O at 1.14 Å, 1 Co at 1.78 Å
C ×8 at 0.4901 0.3446 0.5567; neighbours 1 O at 1.17 Å, 2 Co at 1.92–1.95 Å
C ×8 at 0.1849 0.8703 0.5507; neighbours 1 O at 1.14 Å, 1 Co at 1.82 Å
C ×8 at 0.5413 0.8274 0.9452; neighbours 1 O at 1.14 Å, 1 Co at 1.82 Å
C ×8 at 0.2221 0.7816 0.7556; neighbours 1 O at 1.14 Å, 1 Co at 1.82 Å
O ×8 at 0.1088 0.0599 0.7642; neighbours 1 C at 1.14 Å
O ×8 at 0.7078 0.7488 0.6870; neighbours 1 C at 1.14 Å
O ×8 at 0.2280 0.1157 0.9805; neighbours 1 C at 1.14 Å
O ×8 at 0.5674 0.4049 0.9955; neighbours 1 C at 1.17 Å
O ×8 at 0.7059 0.1153 0.9687; neighbours 1 C at 1.14 Å
O ×8 at 0.3690 0.0085 0.8031; neighbours 1 C at 1.14 Å
O ×8 at 0.4343 0.1652 0.1385; neighbours 1 C at 1.14 Å
Volume 494.1 Å³ per formula unit, formation energy -0.716 eV/atom

### TlCoC4O4
Space group P2_13 (No. 198), 40 atoms in the conventional cell
Cell: a = 8.786 Å
Tl ×4 at 0.1859 0.3141 0.6859; neighbours 3 O at 3.07 Å
Co ×4 at 0.1971 0.6971 0.8029; neighbours 4 C at 1.78 Å
C ×12 at 0.8124 0.3943 0.6488; neighbours 1 O at 1.15 Å, 1 Co at 1.79 Å
C ×4 at 0.4197 0.4197 0.4197; neighbours 1 O at 1.16 Å, 1 Co at 1.78 Å
O ×12 at 0.9776 0.3775 0.3187; neighbours 1 C at 1.15 Å, 1 Tl at 3.07 Å
O ×4 at 0.4956 0.4956 0.4956; neighbours 1 C at 1.16 Å
Volume 169.6 Å³ per formula unit, formation energy -0.662 eV/atom

### PuCoC2
Space group Amm2 (No. 38), 8 atoms in the conventional cell
Cell: a = 3.603 Å, b = 4.511 Å, c = 6.011 Å
Pu ×2 at 0.0000 0.5000 0.5028; neighbours 8 C at 2.65–2.67 Å, 6 Co at 2.94–2.96 Å, 8 Pu at 3.60–4.51 Å
Co ×2 at 0.5000 0.5000 0.8903; neighbours 4 C at 1.95 Å, 6 Pu at 2.94–2.96 Å
C ×4 at 0.5000 0.3461 0.1960; neighbours 1 C at 1.39 Å, 2 Co at 1.95 Å, 4 Pu at 2.65–2.67 Å
Volume 48.8 Å³ per formula unit, formation energy -0.262 eV/atom